Lowest-energy products of mixtures of solids, 0 K (calculated, from a machine-learned potential)

ThI4 + Ta: no products of lower energy found

LaF3 + HoF3: no products of lower energy found

Cr2Te3 + Al2Te3: no products of lower energy found

4 CsF + 4 ScF3 → Cs3ScF6 + CsSc3F10
Formation energies (kcal/mol): CsF −132.7; ScF3 −395.0; Cs3ScF6 −822.6; CsSc3F10 −1339.2.
ΔE = 1×(−822.6) + 1×(−1339.2) − 4×(−132.7) − 4×(−395.0) ≈ −51 ± 4 kcal/mol

CoBr2 + TmBr3: no products of lower energy found

6 UN2 + 2 Li3N → N2 + 6 LiUN2
Formation energies (kcal/mol): UN2 −95; Li3N −40; N2 0; LiUN2 −118.
ΔE = 1×(0) + 6×(−118) − 6×(−95) − 2×(−40) = −58 ± 50 kcal/mol

8 TlCl + OsCl4 → Os + 4 Tl2Cl3
Formation energies (kcal/mol): TlCl −48.40; OsCl4 −57.52; Os 0.00; Tl2Cl3 −116.27.
ΔE = 1×(0.00) + 4×(−116.27) − 8×(−48.40) − 1×(−57.52) ≈ −20 ± 10 kcal/mol

2 YbBr3 + Sc → ScBr2 + 2 YbBr2
Formation energies (kcal/mol): YbBr3 −180; Sc 0; ScBr2 −115; YbBr2 −155.
ΔE = 1×(−115) + 2×(−155) − 2×(−180) − 1×(0) = −65 ± 4 kcal/mol

---

TbF3 + Sn: no products of lower energy found

PbF2 + WF6: no products of lower energy found

HgSe + 5 Ag = Ag3Hg + Ag2Se
Formation energies (kcal/mol): HgSe -13; Ag 0; Ag3Hg -4; Ag2Se -10.
ΔE = 1×(-4) + 1×(-10) − 1×(-13) − 5×(0) = -1 ± 6 kcal/mol

US3 + 6 Li = U + 3 Li2S
Formation energies (kcal/mol): US3 -131.24; Li 0.00; U 0.00; Li2S -106.86.
ΔE = 1×(0.00) + 3×(-106.86) − 1×(-131.24) − 6×(0.00) ≈ -189 ± 20 kcal/mol

3 Hg2I2 + 2 Cr = 6 Hg + 2 CrI3
Formation energies (kcal/mol): Hg2I2 -27.5; Cr 0.0; Hg 0.0; CrI3 -54.2.
ΔE = 6×(0.0) + 2×(-54.2) − 3×(-27.5) − 2×(0.0) ≈ -26 ± 6 kcal/mol

BaBr2 + BBr3: no products of lower energy found

LuBr3 + Rh: no products of lower energy found

Ir2S3 + 3 Pb = 2 Ir + 3 PbS
Formation energies (kcal/mol): Ir2S3 -52.2; Pb 0.0; Ir 0.0; PbS -22.8.
ΔE = 2×(0.0) + 3×(-22.8) − 1×(-52.2) − 3×(0.0) ≈ -16 ± 6 kcal/mol

RbBr + Mn: no products of lower energy found

WBr4 + NaBr: no products of lower energy found